Polymorphs of Ba2CuC12O18 (computed, machine-learned potential, ±5 kcal/mol)

1) P-1, 476.5 Å³ per formula unit, energy above the lowest 49.6 kcal/mol; a = 7.676 Å, b = 7.718 Å, c = 9.566 Å, α = 107.2 °, β = 94.7 °, γ = 115.0 °
   Ba: 9 O at 2.59–3.01 Å
   Cu: 6 O at 1.94–2.20 Å
   C: 1 O at 1.21–1.25 Å, 2 C at 1.47–1.53 Å
   O: 0 to 1 O at 1.29–1.34 Å, 0 to 1 Cu at 1.94–2.20 Å, 0 to 2 Ba at 2.59–3.01 Å, 0 to 1 C at 1.21–1.25 Å
2) P1, 557.2 Å³ per formula unit, energy above the lowest 0.0 kcal/mol; a = 7.603 Å, b = 7.622 Å, c = 11.132 Å, α = 94.4 °, β = 103.7 °, γ = 114.8 °
   Ba: 8 O at 2.61–2.90 Å
   Cu: 2 C at 1.88–1.93 Å, 2 O at 2.08–2.11 Å
   C: 1 O at 1.13–1.25 Å, 0 to 1 Cu at 1.88–1.93 Å, 0 to 2 C at 1.47 Å
   O: 0 to 1 O at 1.34 Å, 0 to 1 Cu at 2.08–2.11 Å, 0 to 2 Ba at 2.61–2.90 Å, 0 to 1 C at 1.13–1.25 Å

Polymorphs of Na3BaCPO7 (±7 meV/atom)

a) P2_1, 177.6 Å³ per formula unit, energy above the lowest 17 meV/atom
   Ba: 9 O at 2.65–3.00 Å
   Na: 5 to 6 O at 2.25–2.90 Å
   P: 4 O at 1.53 Å
   C: 3 O at 1.28–1.30 Å
   O: 0 to 1 C at 1.28–1.30 Å, 1 to 3 Na at 2.25–2.90 Å, 1 to 2 Ba at 2.65–3.00 Å, 0 to 1 P at 1.53 Å
b) P2_1/m, 174.5 Å³ per formula unit, energy above the lowest 0 meV/atom
   Ba: 10 O at 2.67–3.22 Å
   Na: 5 to 6 O at 2.23–2.68 Å
   P: 4 O at 1.54 Å
   C: 3 O at 1.28–1.30 Å
   O: 0 to 1 C at 1.28–1.30 Å, 1 to 5 Na at 2.23–2.68 Å, 0 to 3 Ba at 2.67–3.22 Å, 0 to 1 P at 1.54 Å

Crystal structure (±0.05 eV per atom)

BaH4C2O6
Space group P2_1/c (No. 14), 52 atoms in the conventional cell
Cell: a = 7.425 Å, b = 11.009 Å, c = 7.020 Å, β = 105.81 °
Ba ×4 at 0.6920 0.9913 0.2881; neighbours 10 O at 2.71–3.20 Å
H ×4 at 0.1356 0.5231 0.7267; neighbours 1 O at 0.98 Å
H ×4 at 0.9072 0.6095 0.2347; neighbours 1 O at 0.98 Å
H ×4 at 0.9640 0.7592 0.4633; neighbours 1 O at 0.98 Å
H ×4 at 0.7544 0.7815 0.9031; neighbours 1 O at 0.98 Å
C ×4 at 0.5381 0.2471 0.9905; neighbours 2 O at 1.25–1.26 Å, 1 C at 1.56 Å
C ×4 at 0.2916 0.6999 0.5777; neighbours 2 O at 1.25 Å, 1 C at 1.56 Å
O ×4 at 0.1473 0.2458 0.6489; neighbours 2 H at 0.98 Å, 1 Ba at 2.85 Å
O ×4 at 0.4867 0.6412 0.0029; neighbours 1 C at 1.25 Å, 2 Ba at 2.77–2.82 Å
O ×4 at 0.9205 0.9730 0.6891; neighbours 2 H at 0.98 Å, 2 Ba at 2.87 Å
O ×4 at 0.2703 0.5869 0.5732; neighbours 1 C at 1.25 Å, 2 Ba at 2.83–3.20 Å
O ×4 at 0.5610 0.8348 0.9629; neighbours 1 C at 1.26 Å, 2 Ba at 2.81–2.92 Å
O ×4 at 0.1911 0.7230 0.1303; neighbours 1 C at 1.25 Å, 1 Ba at 2.71 Å
Volume 138.0 Å³ per formula unit, formation energy -21.16 eV per formula unit